NaTTe2 in I4/mcm (No. 140): T = Al, Ga and In (computed, from a machine-learned potential, ±0.7 kcal/mol per atom)

{"compound": "NaAlTe2", "a (Å)": "8.132", "c (Å)": "6.791", "T–Te distance (Å)": "2.63", "energy of formation (kcal/mol)": "-78"}
{"compound": "NaGaTe2", "a (Å)": "8.093", "c (Å)": "6.795", "T–Te distance (Å)": "2.64", "energy of formation (kcal/mol)": "-67"}
{"compound": "NaInTe2", "a (Å)": "8.211", "c (Å)": "7.155", "T–Te distance (Å)": "2.80", "energy of formation (kcal/mol)": "-66"}

Mixtures of solids and their lowest-energy products at 0 K

Na2Te + Ce2Te3: no products of lower energy found
CuS + IrS2: no products of lower energy found
3 TcI4 + 4 Ho → 3 Tc + 4 HoI3   -513 ± 9 kcal/mol
ErF3 + Cs: no products of lower energy found
PtI4 + BI3: no products of lower energy found
PdCl2 + 2 Cs → Pd + 2 CsCl   -169 ± 2 kcal/mol